Relaxed crystal structures (computed, ±0.05 eV per atom)

Y2C3N6
Space group R-3c (No. 167), 66 atoms in the conventional cell
Cell: a = 6.422 Å, c = 29.673 Å
Y ×12 at 0.6667 0.3333 0.6698
C ×18 at 0.3333 0.3737 0.9167
N ×36 at 0.6736 0.7466 0.7889
Volume 176.7 Å³ per formula unit, formation energy −8.95 eV per formula unit

Ba2Sc2O5
Space group C2/c (No. 15), 36 atoms in the conventional cell
Cell: a = 9.441 Å, b = 8.162 Å, c = 8.104 Å, β = 91.41 °
Ba ×8 at 0.7560 0.9480 0.6894
Sc ×8 at 0.5326 0.2387 0.5162
O ×4 at 0.2500 0.2500 0.0000
O ×8 at 0.6232 0.6529 0.5965
O ×4 at 0.5000 0.2864 0.7500
O ×4 at 0.5000 0.0000 0.5000
Volume 156.1 Å³ per formula unit, formation energy −30.39 eV per formula unit